# Relaxed crystal structures (calculated, ±0.05 eV per atom)

### Be15Zr6Cu8
Space group Fm-3m (No. 225), 116 atoms in the conventional cell
Cell: a = 11.118 Å
Zr ×24 at 0.7961 0.0000 0.5000; neighbours 4 Cu at 2.73 Å, 9 Be at 2.79–3.29 Å, 4 Zr at 3.21 Å
Be ×32 at 0.8234 0.8234 0.3234; neighbours 6 Be at 2.28–2.31 Å, 3 Cu at 2.38 Å, 3 Zr at 2.79 Å
Be ×24 at 0.5000 0.2500 0.7500; neighbours 4 Be at 2.28 Å, 4 Cu at 2.42 Å, 4 Zr at 2.83 Å
Be ×4 at 0.0000 0.0000 0.0000; neighbours 8 Cu at 2.37 Å, 6 Zr at 3.29 Å
Cu ×32 at 0.6231 0.6231 0.1231; neighbours 7 Be at 2.37–2.42 Å, 3 Zr at 2.73 Å, 3 Cu at 2.74 Å
Volume 343.6 Å³ per formula unit, formation energy -6.86 eV per formula unit
Same arrangement of atoms: Be15Ta6Ni8

### Ag3In2SbSe6
Space group P-3m1 (No. 164), 12 atoms in the conventional cell
Cell: a = 3.955 Å, c = 19.672 Å
In ×2 at 0.6667 0.3333 0.8349; neighbours 6 Se at 2.76 Å
Ag ×2 at 0.6667 0.3333 0.3294; neighbours 6 Se at 2.82 Å
Ag ×1 at 0.0000 0.0000 0.0000; neighbours 6 Se at 2.85 Å
Sb ×1 at 0.0000 0.0000 0.5000; neighbours 6 Se at 2.85 Å
Se ×2 at 0.3333 0.6667 0.4137; neighbours 3 Ag at 2.82 Å, 3 Sb at 2.85 Å
Se ×2 at 0.0000 0.0000 0.7549; neighbours 3 In at 2.77 Å, 3 Ag at 2.82 Å
Se ×2 at 0.6667 0.3333 0.0864; neighbours 3 In at 2.76 Å, 3 Ag at 2.85 Å
Volume 266.5 Å³ per formula unit, formation energy -4.57 eV per formula unit

### MgFe6O10F2
Space group Pm (No. 6), 19 atoms in the conventional cell
Cell: a = 4.924 Å, b = 2.939 Å, c = 13.801 Å, β = 99.87 °
Mg ×1 at 0.1391 0.5000 0.1817; neighbours 2 F at 1.89 Å, 4 O at 1.95–2.16 Å
Fe ×1 at 0.0603 0.5000 0.9788; neighbours 6 O at 1.88–2.17 Å
Fe ×1 at 0.8313 0.5000 0.3768; neighbours 4 O at 1.81–1.89 Å
Fe ×1 at 0.9646 0.5000 0.6598; neighbours 4 O at 1.89–2.04 Å, 2 F at 2.05 Å
Fe ×1 at 0.6271 0.0000 0.1425; neighbours 5 O at 1.90–2.07 Å, 1 F at 2.20 Å
Fe ×1 at 0.3906 0.0000 0.5140; neighbours 6 O at 1.91–2.06 Å
Fe ×1 at 0.4821 0.0000 0.8358; neighbours 5 O at 1.89–1.94 Å, 1 F at 2.27 Å
O ×1 at 0.1064 0.0000 0.5981; neighbours 3 Fe at 1.89–1.96 Å
O ×1 at 0.2002 0.0000 0.9182; neighbours 3 Fe at 1.88–1.94 Å
O ×1 at 0.4043 0.5000 0.0864; neighbours 3 Fe at 1.92–2.05 Å, 1 Mg at 2.01 Å
O ×1 at 0.3148 0.5000 0.7626; neighbours 3 Fe at 1.89–2.04 Å
O ×1 at 0.1988 0.5000 0.4365; neighbours 3 Fe at 1.85–1.96 Å
O ×1 at 0.8034 0.5000 0.2382; neighbours 3 Fe at 1.89–2.07 Å, 1 Mg at 1.95 Å
O ×1 at 0.5925 0.5000 0.5785; neighbours 3 Fe at 1.91–1.98 Å
O ×1 at 0.6866 0.5000 0.8999; neighbours 3 Fe at 1.91–1.97 Å
O ×1 at 0.9391 0.0000 0.0785; neighbours 3 Fe at 1.90–2.17 Å, 2 Mg at 2.16 Å
O ×1 at 0.6701 0.0000 0.4189; neighbours 3 Fe at 1.81–2.06 Å
F ×1 at 0.3341 0.0000 0.2459; neighbours 2 Mg at 1.89 Å, 1 Fe at 2.20 Å
F ×1 at 0.8102 0.0000 0.7386; neighbours 3 Fe at 2.05–2.27 Å
Volume 196.8 Å³ per formula unit, formation energy -34.11 eV per formula unit

### Zr3Sb
Space group Cmcm (No. 63), 16 atoms in the conventional cell
Cell: a = 6.622 Å, b = 10.206 Å, c = 5.097 Å
Zr ×4 at 0.0000 0.1323 0.7500; neighbours 10 Zr at 2.97–3.71 Å, 4 Sb at 3.28–3.33 Å
Zr ×8 at 0.2313 0.3988 0.7500; neighbours 10 Zr at 2.97–3.97 Å, 4 Sb at 2.98–3.12 Å
Sb ×4 at 0.0000 0.3350 0.2500; neighbours 12 Zr at 2.98–3.33 Å
Volume 86.1 Å³ per formula unit, formation energy -2.08 eV per formula unit


### Fe3OF5
Space group P1 (No. 1), 18 atoms in the conventional cell
Cell: a = 4.706 Å, b = 5.661 Å, c = 7.862 Å, α = 86.97 °, β = 88.93 °, γ = 88.16 °
Fe ×1; neighbours 1 O at 1.99 Å, 5 F at 2.07–2.13 Å
Fe ×1; neighbours 2 O at 1.86–1.98 Å, 4 F at 1.98–2.06 Å
Fe ×1; neighbours 1 O at 1.96 Å, 5 F at 2.05–2.19 Å
Fe ×1; neighbours 1 O at 1.83 Å, 5 F at 1.97–2.11 Å
Fe ×1; neighbours 1 O at 1.93 Å, 5 F at 2.07–2.15 Å
Fe ×1; neighbours 6 F at 1.95–2.12 Å
O ×1; neighbours 3 Fe at 1.83–1.99 Å
O ×1; neighbours 3 Fe at 1.86–1.96 Å
F ×1; neighbours 3 Fe at 1.97–2.15 Å
F ×1; neighbours 3 Fe at 1.98–2.11 Å
F ×1; neighbours 3 Fe at 1.98–2.11 Å
F ×1; neighbours 3 Fe at 1.95–2.19 Å
F ×1; neighbours 3 Fe at 2.07–2.11 Å
F ×1; neighbours 3 Fe at 2.10 Å
F ×1; neighbours 3 Fe at 1.96–2.13 Å
F ×1; neighbours 3 Fe at 2.04–2.07 Å
F ×1; neighbours 3 Fe at 1.98–2.13 Å
F ×1; neighbours 3 Fe at 2.01–2.12 Å
Volume 104.5 Å³ per formula unit, formation energy -20.70 eV per formula unit

### LiFeP2O7
Space group C2/m (No. 12), 44 atoms in the conventional cell
Cell: a = 9.814 Å, b = 8.222 Å, c = 6.589 Å, β = 116.69 °
Li ×4; neighbours 4 O at 1.97–2.29 Å
Fe ×4; neighbours 6 O at 1.92–2.08 Å
P ×4; neighbours 4 O at 1.49–1.60 Å
P ×4; neighbours 4 O at 1.50–1.56 Å
O ×4; neighbours 2 P at 1.56–1.60 Å
O ×8; neighbours 1 P at 1.54 Å, 1 Fe at 2.00 Å, 1 Li at 2.29 Å
O ×4; neighbours 1 P at 1.53 Å, 2 Fe at 2.08 Å
O ×8; neighbours 1 P at 1.50 Å, 1 Fe at 1.92 Å
O ×4; neighbours 1 P at 1.49 Å, 2 Li at 1.97 Å
Volume 118.7 Å³ per formula unit, formation energy -26.28 eV per formula unit

### NaAs
Space group P4/mmm (No. 123), 2 atoms in the conventional cell
Cell: a = 2.951 Å, c = 4.499 Å
Na ×1; neighbours 4 Na at 2.95 Å, 8 As at 3.07 Å
As ×1; neighbours 8 Na at 3.07 Å
Volume 39.2 Å³ per formula unit, formation energy -0.57 eV per formula unit

### Na4Ga3H4BSi3O12
Space group P-43n (No. 218), 54 atoms in the conventional cell
Cell: a = 8.893 Å
Na ×8; neighbours 3 O at 2.29 Å, 1 B at 2.63 Å
Ga ×6; neighbours 4 O at 1.82 Å
Si ×6; neighbours 4 O at 1.62 Å
B ×2; neighbours 4 H at 1.22 Å, 4 Na at 2.63 Å
H ×8; neighbours 1 B at 1.22 Å
O ×24; neighbours 1 Si at 1.62 Å, 1 Ga at 1.82 Å, 1 Na at 2.29 Å
Volume 351.7 Å³ per formula unit, formation energy -59.09 eV per formula unit